## Relaxed crystal structures (calculated, ±0.03 eV/atom)

CsTaCu2Te4
Space group Pna2_1 (No. 33), 32 atoms in the conventional cell
Cell: a = 8.183 Å, b = 20.531 Å, c = 5.974 Å
Cs ×4 at 0.2029 0.4384 0.0138; neighbours 10 Te at 3.77–4.38 Å, 3 Cu at 4.53–4.68 Å, 3 Ta at 4.60–4.69 Å, 4 Cs at 5.13–5.97 Å
Ta ×4 at 0.2039 0.1467 0.2592; neighbours 4 Te at 2.60–2.65 Å, 4 Cu at 2.95–2.99 Å, 3 Cs at 4.60–4.69 Å
Cu ×4 at 0.4633 0.2463 0.2693; neighbours 4 Te at 2.60 Å, 2 Ta at 2.95 Å, 1 Cs at 4.53 Å
Cu ×4 at 0.2944 0.6463 0.2591; neighbours 4 Te at 2.60 Å, 2 Ta at 2.99 Å, 2 Cs at 4.58–4.68 Å
Te ×4 at 0.4667 0.1405 0.5104; neighbours 2 Cu at 2.60 Å, 1 Ta at 2.63 Å, 3 Cs at 3.89–4.38 Å
Te ×4 at 0.4440 0.3507 0.5125; neighbours 2 Cu at 2.60 Å, 1 Ta at 2.61 Å, 2 Cs at 4.00 Å
Te ×4 at 0.2130 0.2513 0.0007; neighbours 3 Cu at 2.60 Å, 1 Ta at 2.65 Å, 1 Cs at 3.84 Å
Te ×4 at 0.1891 0.0429 0.0104; neighbours 1 Ta at 2.60 Å, 1 Cu at 2.60 Å, 4 Cs at 3.77–4.22 Å
Volume 250.9 Å³ per formula unit, formation energy -0.587 eV/atom

Li2CoCr3O8
Space group P1 (No. 1), 56 atoms in the conventional cell
Cell: a = 8.070 Å, b = 8.096 Å, c = 8.103 Å, α = 89.78 °, β = 89.88 °, γ = 89.82 °
Li ×1 at 0.0020 0.9998 0.0019; neighbours 4 O at 1.91–1.93 Å
Li ×1 at 0.2487 0.7483 0.7498; neighbours 4 O at 1.91–1.94 Å
Li ×1 at 0.7496 0.7506 0.2513; neighbours 4 O at 1.92–1.95 Å
Li ×1 at 0.5006 0.4991 0.9993; neighbours 4 O at 1.92 Å
Li ×1 at 0.9997 0.5017 0.5027; neighbours 4 O at 1.90–1.93 Å
Li ×1 at 0.7492 0.2512 0.7495; neighbours 4 O at 1.90–1.93 Å
Li ×1 at 0.2503 0.2468 0.2496; neighbours 4 O at 1.92–1.94 Å
Li ×1 at 0.5003 0.0001 0.4980; neighbours 4 O at 1.92–1.94 Å
Cr ×1 at 0.6241 0.8698 0.8782; neighbours 6 O at 1.87–1.96 Å
Cr ×1 at 0.8814 0.8769 0.6309; neighbours 6 O at 1.87–1.95 Å
Cr ×1 at 0.1262 0.8779 0.3750; neighbours 6 O at 1.93–2.00 Å
Cr ×1 at 0.6259 0.6242 0.6243; neighbours 6 O at 1.95–1.99 Å
Cr ×1 at 0.3784 0.6243 0.3690; neighbours 6 O at 1.87–1.96 Å
Cr ×1 at 0.1255 0.6250 0.1245; neighbours 6 O at 1.94–1.98 Å
Cr ×1 at 0.3766 0.3706 0.6205; neighbours 6 O at 1.89–1.96 Å
Cr ×1 at 0.1219 0.3765 0.8713; neighbours 6 O at 1.90–1.95 Å
Cr ×1 at 0.8706 0.3798 0.1238; neighbours 6 O at 1.87–1.96 Å
Cr ×1 at 0.3709 0.1207 0.8758; neighbours 6 O at 1.90–1.95 Å
Cr ×1 at 0.6252 0.1243 0.1239; neighbours 6 O at 1.96–1.98 Å
Cr ×1 at 0.8752 0.1330 0.3806; neighbours 6 O at 1.89–1.96 Å
Co ×1 at 0.3742 0.8741 0.1240; neighbours 6 O at 1.90–1.92 Å
Co ×1 at 0.8756 0.6249 0.8740; neighbours 6 O at 1.90–1.92 Å
Co ×1 at 0.6256 0.3730 0.3754; neighbours 6 O at 1.91–1.93 Å
Co ×1 at 0.1246 0.1276 0.6270; neighbours 6 O at 1.90–1.93 Å
O ×1 at 0.3843 0.8837 0.8873; neighbours 1 Li at 1.91 Å, 1 Co at 1.92 Å, 2 Cr at 1.92–1.94 Å
O ×1 at 0.6117 0.8825 0.1086; neighbours 2 Cr at 1.87–1.97 Å, 1 Co at 1.92 Å, 1 Li at 1.92 Å
O ×1 at 0.8801 0.8933 0.3939; neighbours 3 Cr at 1.92–2.00 Å, 1 Li at 1.95 Å
O ×1 at 0.8666 0.8612 0.8633; neighbours 2 Cr at 1.89–1.96 Å, 1 Co at 1.92 Å, 1 Li at 1.93 Å
O ×1 at 0.1117 0.8926 0.6191; neighbours 2 Cr at 1.87–1.99 Å, 1 Co at 1.91 Å, 1 Li at 1.92 Å
O ×1 at 0.6410 0.8673 0.6407; neighbours 3 Cr at 1.93–1.98 Å, 1 Li at 1.94 Å
O ×1 at 0.3663 0.8633 0.3596; neighbours 1 Co at 1.91 Å, 1 Li at 1.92 Å, 2 Cr at 1.94 Å
O ×1 at 0.1387 0.8635 0.1375; neighbours 1 Co at 1.90 Å, 1 Li at 1.91 Å, 2 Cr at 1.93 Å
O ×1 at 0.6389 0.6394 0.8662; neighbours 2 Cr at 1.87–1.97 Å, 1 Co at 1.91 Å, 1 Li at 1.92 Å
O ×1 at 0.8664 0.6390 0.6396; neighbours 1 Li at 1.90 Å, 1 Co at 1.90 Å, 2 Cr at 1.93–1.95 Å
O ×1 at 0.1414 0.6365 0.3664; neighbours 3 Cr at 1.91–1.97 Å, 1 Li at 1.93 Å
O ×1 at 0.6106 0.6089 0.3829; neighbours 2 Cr at 1.88–1.96 Å, 1 Co at 1.91 Å, 1 Li at 1.93 Å
O ×1 at 0.3677 0.6379 0.1384; neighbours 2 Cr at 1.87–1.96 Å, 1 Co at 1.92 Å, 1 Li at 1.92 Å
O ×1 at 0.3810 0.6089 0.6070; neighbours 3 Cr at 1.93–1.99 Å, 1 Li at 1.94 Å
O ×1 at 0.1114 0.6101 0.8838; neighbours 2 Cr at 1.90–1.96 Å, 1 Co at 1.91 Å, 1 Li at 1.91 Å
O ×1 at 0.8831 0.6108 0.1108; neighbours 2 Cr at 1.88–1.96 Å, 1 Co at 1.92 Å, 1 Li at 1.93 Å
O ×1 at 0.6106 0.3827 0.6100; neighbours 2 Cr at 1.89–1.96 Å, 1 Co at 1.91 Å, 1 Li at 1.91 Å
O ×1 at 0.3894 0.3831 0.3837; neighbours 1 Co at 1.91 Å, 1 Li at 1.92 Å, 2 Cr at 1.92–1.96 Å
O ×1 at 0.1090 0.3812 0.1092; neighbours 3 Cr at 1.93–1.98 Å, 1 Li at 1.94 Å
O ×1 at 0.1377 0.3637 0.6368; neighbours 2 Cr at 1.91–1.93 Å, 1 Li at 1.91 Å, 1 Co at 1.92 Å
O ×1 at 0.8841 0.3895 0.8846; neighbours 1 Co at 1.91 Å, 1 Li at 1.91 Å, 2 Cr at 1.92–1.94 Å
O ×1 at 0.3632 0.3617 0.8617; neighbours 1 Li at 1.93 Å, 3 Cr at 1.95 Å
O ×1 at 0.6396 0.3663 0.1395; neighbours 2 Cr at 1.87–1.97 Å, 1 Co at 1.92 Å, 1 Li at 1.92 Å
O ×1 at 0.8640 0.3656 0.3649; neighbours 2 Cr at 1.89–1.96 Å, 1 Li at 1.92 Å, 1 Co at 1.93 Å
O ×1 at 0.3629 0.1362 0.6372; neighbours 2 Cr at 1.91–1.94 Å, 1 Li at 1.93 Å, 1 Co at 1.93 Å
O ×1 at 0.1359 0.1381 0.8632; neighbours 2 Cr at 1.90–1.93 Å, 1 Li at 1.92 Å, 1 Co at 1.92 Å
O ×1 at 0.8684 0.1428 0.1390; neighbours 3 Cr at 1.92–1.97 Å, 1 Li at 1.93 Å
O ×1 at 0.3829 0.1093 0.1092; neighbours 2 Cr at 1.90–1.96 Å, 1 Co at 1.91 Å, 1 Li at 1.92 Å
O ×1 at 0.6404 0.1368 0.3644; neighbours 2 Cr at 1.90–1.96 Å, 1 Li at 1.92 Å, 1 Co at 1.92 Å
O ×1 at 0.6096 0.1076 0.8806; neighbours 3 Cr at 1.93–1.98 Å, 1 Li at 1.93 Å
O ×1 at 0.8897 0.1173 0.6179; neighbours 1 Li at 1.90 Å, 1 Co at 1.90 Å, 2 Cr at 1.93–1.95 Å
O ×1 at 0.1093 0.1191 0.3926; neighbours 2 Cr at 1.89–1.96 Å, 1 Co at 1.90 Å, 1 Li at 1.92 Å
Volume 132.3 Å³ per formula unit, formation energy -2.052 eV/atom

RbScMo2O8
Space group P-3m1 (No. 164), 12 atoms in the conventional cell
Cell: a = 5.790 Å, c = 7.445 Å
Rb ×1 at 0.0000 0.0000 0.0000; neighbours 12 O at 2.97–3.35 Å
Sc ×1 at 0.0000 0.0000 0.5000; neighbours 6 O at 2.08 Å
Mo ×2 at 0.3333 0.6667 0.2555; neighbours 4 O at 1.72–1.78 Å
O ×6 at 0.1652 0.8348 0.3309; neighbours 1 Mo at 1.78 Å, 1 Sc at 2.08 Å, 1 Rb at 2.97 Å
O ×2 at 0.3333 0.6667 0.0246; neighbours 1 Mo at 1.72 Å, 3 Rb at 3.35 Å
Volume 216.1 Å³ per formula unit, formation energy -2.514 eV/atom
Same arrangement of atoms: CsScW2O8, KAlMo2O8, CsLuMo2O8, CsErMo2O8

Li7Co5O12
Space group P2_1/m (No. 11), 48 atoms in the conventional cell
Cell: a = 4.848 Å, b = 8.393 Å, c = 9.424 Å, β = 99.85 °
Li ×2 at 0.5053 0.7500 0.7499; neighbours 6 O at 2.00–2.05 Å
Li ×2 at 0.2642 0.2500 0.4931; neighbours 6 O at 1.99–2.15 Å
Li ×2 at 0.2574 0.7500 0.9936; neighbours 6 O at 1.96–2.15 Å
Li ×4 at 0.2524 0.0873 0.0042; neighbours 6 O at 2.02–2.11 Å
Li ×4 at 0.2553 0.5836 0.5026; neighbours 6 O at 1.99–2.12 Å
Co ×2 at 0.9996 0.7500 0.2505; neighbours 6 O at 1.90 Å
Co ×4 at 0.0023 0.5858 0.7502; neighbours 6 O at 1.85–1.92 Å
Co ×4 at 0.5000 0.0807 0.7502; neighbours 6 O at 1.87–1.92 Å
O ×2 at 0.3698 0.2500 0.8589; neighbours 3 Co at 1.91 Å, 3 Li at 2.08 Å
O ×2 at 0.3688 0.7500 0.3589; neighbours 3 Co at 1.90–1.92 Å, 3 Li at 2.06–2.08 Å
O ×2 at 0.8932 0.7500 0.8657; neighbours 2 Co at 1.89 Å, 4 Li at 1.96–2.04 Å
O ×2 at 0.8968 0.2500 0.3620; neighbours 2 Co at 1.85 Å, 4 Li at 1.99–2.11 Å
O ×4 at 0.3597 0.0732 0.3627; neighbours 2 Co at 1.87–1.89 Å, 4 Li at 1.99–2.07 Å
O ×4 at 0.3573 0.5719 0.8624; neighbours 2 Co at 1.86 Å, 4 Li at 2.02–2.09 Å
O ×4 at 0.8700 0.0824 0.8580; neighbours 3 Co at 1.90 Å, 3 Li at 2.08–2.15 Å
O ×4 at 0.8681 0.5831 0.3594; neighbours 3 Co at 1.90–1.92 Å, 3 Li at 2.07–2.15 Å
Volume 188.9 Å³ per formula unit, formation energy -1.741 eV/atom

KAg3Te2
Space group C2/m (No. 12), 24 atoms in the conventional cell
Cell: a = 17.253 Å, b = 4.512 Å, c = 9.022 Å, β = 114.16 °
K ×4 at 0.6345 0.5000 0.5486; neighbours 7 Te at 3.54–3.72 Å, 7 Ag at 3.97–4.22 Å, 5 K at 4.36–4.96 Å
Ag ×4 at 0.5874 0.0000 0.1308; neighbours 4 Te at 2.73–3.45 Å, 6 Ag at 2.81–3.31 Å, 2 K at 4.18 Å
Ag ×4 at 0.6917 0.0000 0.9595; neighbours 4 Te at 2.78–3.14 Å, 5 Ag at 2.81–3.10 Å, 3 K at 4.10–4.22 Å
Ag ×4 at 0.5603 0.5000 0.9105; neighbours 3 Te at 2.78–2.84 Å, 7 Ag at 2.91–3.31 Å, 2 K at 3.97–4.13 Å
Te ×4 at 0.7054 0.5000 0.2107; neighbours 6 Ag at 2.78–3.14 Å, 3 K at 3.54–3.72 Å
Te ×4 at 0.5189 0.0000 0.7141; neighbours 5 Ag at 2.73–3.45 Å, 4 K at 3.55–3.71 Å
Volume 160.2 Å³ per formula unit, formation energy -0.453 eV/atom

BiTe
Space group Fm-3m (No. 225), 8 atoms in the conventional cell
Cell: a = 6.418 Å
Bi ×4 at 0.5000 0.5000 0.0000; neighbours 6 Te at 3.21 Å
Te ×4 at 0.5000 0.5000 0.5000; neighbours 6 Bi at 3.21 Å
Volume 66.1 Å³ per formula unit, formation energy -0.091 eV/atom
Same arrangement of atoms: DyN, LaS, TmSe, YSe

Sm2Au2O5
Space group Cm (No. 8), 18 atoms in the conventional cell
Cell: a = 17.170 Å, b = 4.503 Å, c = 3.676 Å, β = 97.43 °
Sm ×2 at 0.9728 0.0000 0.9620; neighbours 6 O at 2.28–2.56 Å
Sm ×2 at 0.1962 0.0000 0.9926; neighbours 6 O at 2.17–3.08 Å
Au ×2 at 0.0755 0.5000 0.5447; neighbours 4 O at 2.01–2.25 Å
Au ×2 at 0.3755 0.0000 0.3908; neighbours 4 O at 2.01–2.27 Å
O ×2 at 0.9776 0.5000 0.1537; neighbours 2 Au at 2.06 Å, 2 Sm at 2.36 Å
O ×2 at 0.2678 0.0000 0.5481; neighbours 1 Au at 2.01 Å, 2 Sm at 2.17–2.24 Å
O ×2 at 0.1653 0.5000 0.9546; neighbours 1 Au at 2.01 Å, 2 Sm at 2.31 Å
O ×2 at 0.0743 0.0000 0.5369; neighbours 2 Au at 2.25 Å, 4 Sm at 2.49–3.08 Å
O ×2 at 0.3930 0.5000 0.4168; neighbours 2 Au at 2.27 Å, 2 Sm at 2.28–2.30 Å
Volume 140.9 Å³ per formula unit, formation energy -1.881 eV/atom

Co3OF5
Space group C2/m (No. 12), 36 atoms in the conventional cell
Cell: a = 6.417 Å, b = 6.657 Å, c = 9.368 Å, β = 90.06 °
Co ×4 at 0.9645 0.0000 0.1654; neighbours 1 O at 1.74 Å, 5 F at 2.01 Å
Co ×2 at 0.5000 0.5000 0.5000; neighbours 6 F at 1.96–2.05 Å
Co ×2 at 0.5000 0.0000 0.0000; neighbours 2 O at 1.97 Å, 4 F at 2.04–2.11 Å
Co ×4 at 0.4995 0.0000 0.3264; neighbours 1 O at 1.97 Å, 5 F at 2.03–2.07 Å
O ×4 at 0.3062 0.0000 0.8369; neighbours 3 Co at 1.74–1.97 Å
F ×4 at 0.5000 0.3070 0.0000; neighbours 3 Co at 2.03–2.04 Å
F ×8 at 0.4954 0.3052 0.3303; neighbours 3 Co at 2.03–2.05 Å
F ×4 at 0.2780 0.0000 0.1654; neighbours 3 Co at 2.01–2.11 Å
F ×4 at 0.3062 0.0000 0.4985; neighbours 3 Co at 1.96–2.06 Å
Volume 100.1 Å³ per formula unit, formation energy -2.050 eV/atom

* * *

## Relaxed crystal structures (±0.05 eV per atom)

### BaPr2FeS5
Space group I4/mcm (No. 140), 36 atoms in the conventional cell
Cell: a = 7.796 Å, c = 13.559 Å
Ba ×4 at 0.0000 0.0000 0.2500; neighbours 10 S at 3.35–3.39 Å
Pr ×8 at 0.6612 0.8388 0.5000; neighbours 8 S at 2.76–3.04 Å
Fe ×4 at 0.0000 0.5000 0.2500; neighbours 4 S at 2.28 Å
S ×16 at 0.8494 0.3494 0.1345; neighbours 1 Fe at 2.28 Å, 3 Pr at 2.76–3.04 Å, 2 Ba at 3.35 Å
S ×4 at 0.0000 0.0000 0.5000; neighbours 4 Pr at 2.93 Å, 2 Ba at 3.39 Å
Volume 206.0 Å³ per formula unit, formation energy -18.29 eV per formula unit
Same arrangement of atoms: BaZnCe2S5, BaZnNd2S5, BaCoCe2S5, BaNd2MnS5

### Na2Ge2S5
Space group Cmcm (No. 63), 72 atoms in the conventional cell
Cell: a = 12.809 Å, b = 12.805 Å, c = 10.452 Å
Na ×8 at 0.6655 0.7505 0.7500; neighbours 6 S at 2.92–3.31 Å
Na ×8 at 0.1470 0.0000 0.5000; neighbours 6 S at 2.87–3.35 Å
Ge ×8 at 0.3618 0.0441 0.7500; neighbours 4 S at 2.13–2.24 Å
Ge ×8 at 0.5000 0.2436 0.5797; neighbours 4 S at 2.14–2.24 Å
S ×4 at 0.5000 0.9408 0.7500; neighbours 2 Ge at 2.21 Å, 2 Na at 3.23 Å
S ×16 at 0.6448 0.1460 0.9237; neighbours 2 Ge at 2.24 Å, 2 Na at 3.31–3.35 Å
S ×4 at 0.5000 0.3457 0.7500; neighbours 2 Ge at 2.21 Å
S ×8 at 0.5000 0.3430 0.0852; neighbours 1 Ge at 2.14 Å, 4 Na at 2.89–2.98 Å
S ×8 at 0.7753 0.9500 0.7500; neighbours 1 Ge at 2.13 Å, 3 Na at 2.87–2.92 Å
Volume 214.3 Å³ per formula unit, formation energy -7.54 eV per formula unit

### ZnH14SO11
Space group P2_12_12_1 (No. 19), 108 atoms in the conventional cell
Cell: a = 6.713 Å, b = 11.791 Å, c = 11.944 Å
Zn ×4 at 0.9594 0.0815 0.6039; neighbours 6 O at 2.05–2.14 Å
H ×4 at 0.8957 0.2682 0.7195; neighbours 1 O at 0.98 Å
H ×4 at 0.1278 0.2658 0.6962; neighbours 1 O at 0.98 Å
H ×4 at 0.6977 0.0806 0.7737; neighbours 1 O at 0.98 Å
H ×4 at 0.7470 0.9539 0.7524; neighbours 1 O at 0.98 Å
H ×4 at 0.3115 0.0795 0.7231; neighbours 1 O at 0.97 Å
H ×4 at 0.2576 0.9562 0.6812; neighbours 1 O at 0.98 Å
H ×4 at 0.8031 0.8782 0.5545; neighbours 1 O at 0.98 Å
H ×4 at 0.9831 0.8951 0.4737; neighbours 1 O at 0.97 Å
H ×4 at 0.0236 0.1372 0.3881; neighbours 1 O at 0.98 Å
H ×4 at 0.2215 0.0817 0.4376; neighbours 1 O at 0.98 Å
H ×4 at 0.6651 0.2200 0.5321; neighbours 1 O at 0.97 Å
H ×4 at 0.5935 0.0955 0.5016; neighbours 1 O at 0.98 Å
H ×4 at 0.0508 0.0685 0.9823; neighbours 1 O at 0.97 Å
H ×4 at 0.9922 0.0203 0.8661; neighbours 1 O at 0.97 Å
S ×4 at 0.5047 0.7779 0.6790; neighbours 4 O at 1.46–1.49 Å
O ×4 at 0.5699 0.8239 0.5712; neighbours 1 S at 1.46 Å
O ×4 at 0.5164 0.6526 0.6775; neighbours 1 S at 1.48 Å
O ×4 at 0.2995 0.8140 0.7026; neighbours 1 S at 1.47 Å
O ×4 at 0.6364 0.8215 0.7699; neighbours 1 S at 1.49 Å
O ×4 at 0.9982 0.2428 0.6670; neighbours 2 H at 0.98 Å, 1 Zn at 2.06 Å
O ×4 at 0.8074 0.0297 0.7531; neighbours 2 H at 0.98 Å, 1 Zn at 2.14 Å
O ×4 at 0.2353 0.0372 0.6678; neighbours 2 H at 0.97 Å, 1 Zn at 2.07 Å
O ×4 at 0.9299 0.9184 0.5457; neighbours 2 H at 0.97 Å, 1 Zn at 2.05 Å
O ×4 at 0.1060 0.1297 0.4551; neighbours 2 H at 0.98 Å, 1 Zn at 2.11 Å
O ×4 at 0.6930 0.1398 0.5422; neighbours 2 H at 0.97 Å, 1 Zn at 2.05 Å
O ×4 at 0.0664 0.0026 0.9339; neighbours 2 H at 0.97 Å
Volume 236.3 Å³ per formula unit, formation energy -34.22 eV per formula unit